# Crystal structures of Ba2MgHoNbO6 (computed, from a machine-learned potential, ±7 meV/atom)

1) P1, 182.0 Å³ per formula unit, energy above the lowest 0 meV/atom
   Ba: 7 to 8 O at 2.55–3.53 Å
   Ho: 5 O at 2.17–2.52 Å
   Mg: 5 O at 1.99–2.49 Å
   Nb: 4 O at 1.90–2.00 Å
   O: 0 to 1 Nb at 1.90–2.00 Å, 0 to 1 Mg at 1.99–2.49 Å, 2 to 3 Ba at 2.55–3.53 Å, 0 to 1 Ho at 2.17–2.52 Å

2) Immm, 166.7 Å³ per formula unit, energy above the lowest 141 meV/atom
   Ba: 12 O at 2.86–3.47 Å
   Ho: 6 O at 2.17–2.40 Å
   Mg: 4 O at 1.99 Å
   Nb: 6 O at 2.10–2.18 Å
   O: 1 Nb at 2.10–2.18 Å, 1 Ho at 2.17–2.40 Å, 4 Ba at 2.86–3.47 Å, 0 to 1 Mg at 1.99 Å

3) R3m, 173.1 Å³ per formula unit, energy above the lowest 120 meV/atom
   Ba: 9 O at 2.51–3.02 Å
   Ho: 6 O at 2.29–2.51 Å
   Mg: 3 O at 1.95 Å
   Nb: 6 O at 1.94–2.23 Å
   O: 1 Nb at 1.94–2.23 Å, 1 Ho at 2.29–2.51 Å, 3 Ba at 2.51–3.02 Å, 0 to 1 Mg at 1.95 Å


# Crystal structures of Na3HoTi2Nb2O12

a) P1, 225.6 Å³ per formula unit, energy above the lowest 5 meV/atom; a = 5.366 Å, b = 5.492 Å, c = 7.655 Å, α = 90.0 °, β = 90.1 °, γ = 90.2 °
   Na: 9 to 10 O at 2.27–3.04 Å
   Ho: 9 O at 2.28–3.19 Å
   Ti: 6 O at 1.81–2.14 Å
   Nb: 6 O at 1.84–2.16 Å
   O: 1 Nb at 1.84–2.16 Å, 1 Ti at 1.81–2.14 Å, 1 to 4 Na at 2.27–3.04 Å, 0 to 2 Ho at 2.28–3.19 Å

b) Pmc2_1, 225.8 Å³ per formula unit, energy above the lowest 0 meV/atom; a = 15.330 Å, b = 5.370 Å, c = 5.486 Å
   Na: 9 to 10 O at 2.31–3.05 Å
   Ho: 9 O at 2.30–3.17 Å
   Ti: 6 O at 1.83–2.17 Å
   Nb: 6 O at 1.87–2.08 Å
   O: 0 to 2 Ti at 1.83–2.17 Å, 0 to 3 Ho at 2.30–3.17 Å, 0 to 2 Nb at 1.87–2.08 Å, 0 to 4 Na at 2.31–3.05 Å


# Crystal structures of K4MgHo2Nb10O30 (±7 kcal/mol)

1) P1, 614.5 Å³ per formula unit, energy above the lowest 74.1 kcal/mol
   K: 8 to 13 O at 2.41–3.55 Å
   Ho: 10 O at 2.36–2.67 Å
   Mg: 4 O at 1.92–2.04 Å
   Nb: 6 O at 1.79–2.27 Å
   O: 2 Nb at 1.79–2.27 Å, 0 to 2 Ho at 2.36–2.67 Å, 0 to 2 K at 2.41–3.55 Å, 0 to 1 Mg at 1.92–2.04 Å
2) P1, 618.4 Å³ per formula unit, energy above the lowest 0.0 kcal/mol
   K: 11 to 12 O at 2.80–3.52 Å
   Ho: 9 to 12 O at 2.29–3.19 Å
   Mg: 7 O at 2.07–2.45 Å
   Nb: 6 O at 1.83–2.20 Å
   O: 2 Nb at 1.83–2.20 Å, 0 to 2 Ho at 2.29–3.19 Å, 0 to 2 K at 2.80–3.52 Å, 0 to 2 Mg at 2.07–2.45 Å


# Relaxed crystal structures (±1.2 kcal/mol per atom)

### Ho5Ni2Sb
Space group I4/mcm (No. 140), 32 atoms in the conventional cell
Cell: a = 7.610 Å, c = 12.914 Å
Ho ×16 at 0.8431 0.6569 0.3624; neighbours 3 Ni at 2.83–2.89 Å, 2 Sb at 3.22 Å, 11 Ho at 3.38–4.06 Å
Ho ×4 at 0.5000 0.5000 0.0000; neighbours 4 Ni at 2.98 Å, 2 Sb at 3.23 Å, 8 Ho at 3.38 Å
Ni ×8 at 0.3689 0.8689 0.0000; neighbours 1 Ni at 2.82 Å, 8 Ho at 2.83–2.98 Å
Sb ×4 at 0.0000 0.0000 0.2500; neighbours 10 Ho at 3.22 Å
Volume 186.9 Å³ per formula unit, formation energy −112 kcal/mol

---

### HoNiSb
Space group F-43m (No. 216), 12 atoms in the conventional cell
Cell: a = 6.268 Å
Ho ×4 at 0.5000 0.5000 0.0000; neighbours 4 Ni at 2.71 Å, 6 Sb at 3.13 Å, 12 Ho at 4.43 Å
Ni ×4 at 0.2500 0.2500 0.2500; neighbours 4 Sb at 2.71 Å, 4 Ho at 2.71 Å
Sb ×4 at 0.0000 0.0000 0.5000; neighbours 4 Ni at 2.71 Å, 6 Ho at 3.13 Å
Volume 61.6 Å³ per formula unit, formation energy −72 kcal/mol

---

### Ho3Ni6Si2
Space group Im-3m (No. 229), 44 atoms in the conventional cell
Cell: a = 8.700 Å
Ho ×12 at 0.5000 0.5000 0.2151; neighbours 8 Ni at 2.80–2.91 Å, 4 Si at 3.09 Å, 5 Ho at 3.51–3.74 Å
Si ×8 at 0.7500 0.7500 0.2500; neighbours 6 Ni at 2.39 Å, 6 Ho at 3.09 Å
Ni ×24 at 0.8312 0.8312 0.5000; neighbours 2 Si at 2.39 Å, 6 Ni at 2.51–2.94 Å, 4 Ho at 2.80–2.91 Å
Volume 164.6 Å³ per formula unit, formation energy −168 kcal/mol


# Mixtures of solids and their lowest-energy products at 0 K

Ho2O3 + Sn: no products of lower energy found
Zr3N4 + Mg ⟶ 2 ZrN + MgZrN2   -1.93 ± 0.7 eV
Ta2O5 + Sb2O5: no products of lower energy found


# Crystal structures of Ho2O3 (±7 meV/atom)

a) Pn-3m, 73.6 Å³ per formula unit, energy above the lowest 464 meV/atom; a = 5.279 Å; origin choice 2
   Ho (0.000, 0.000, 0.500): 6 O at 2.29 Å
   O (0.250, 0.250, 0.750): 4 Ho at 2.29 Å
b) C2/m, 67.3 Å³ per formula unit, energy above the lowest 29 meV/atom; a = 13.833 Å, b = 3.466 Å, c = 8.556 Å, β = 100.1 °
   Ho (0.533, 0.500, 0.314): 7 O at 2.17–3.14 Å
   Ho (0.690, 0.000, 0.637): 7 O at 2.22–2.69 Å
   Ho (0.865, 0.500, 0.012): 7 O at 2.22–2.53 Å
   O (0.675, 0.500, 0.470): 4 Ho at 2.17–2.23 Å
   O (0.000, 0.500, 0.500): 6 Ho at 2.45–2.69 Å
   O (0.872, 0.000, 0.218): 5 Ho at 2.23–2.46 Å
   O (0.707, 0.500, 0.123): 5 Ho at 2.22–3.14 Å
   O (0.529, 0.000, 0.157): 4 Ho at 2.19–2.39 Å
c) P-3m1, 66.0 Å³ per formula unit, energy above the lowest 50 meV/atom; a = 3.637 Å, c = 5.763 Å
   Ho (0.667, 0.333, 0.752): 7 O at 2.18–2.54 Å
   O (0.667, 0.333, 0.353): 4 Ho at 2.18–2.30 Å
   O (0.000, 0.000, 0.000): 6 Ho at 2.54 Å
d) Ia-3, 73.3 Å³ per formula unit, energy above the lowest 0 meV/atom; a = 10.547 Å
   Ho (0.000, 0.750, 0.032): 6 O at 2.23–2.32 Å
   Ho (0.750, 0.250, 0.250): 6 O at 2.27 Å
   O (0.620, 0.109, 0.152): 4 Ho at 2.23–2.32 Å
e) P-4m2, 76.3 Å³ per formula unit, energy above the lowest 269 meV/atom; a = 3.739 Å, c = 5.461 Å
   Ho (0.000, 0.500, 0.786): 6 O at 2.20–2.44 Å
   O (0.500, 0.500, 0.000): 4 Ho at 2.20 Å
   O (0.000, 0.000, 0.000): 4 Ho at 2.20 Å
   O (0.500, 0.500, 0.500): 4 Ho at 2.44 Å